UAuSi polymorphs (computed, ±7 meV/atom)

A) C2/m, 58.3 Å³ per formula unit, energy above the lowest 12 meV/atom; a = 10.409 Å, b = 4.203 Å, c = 6.946 Å, β = 129.9 °
   U (0.938, 0.500, 0.692): 6 Si at 2.99–3.66 Å, 6 Au at 3.07–3.31 Å, 6 U at 3.59–4.20 Å
   Si (0.648, 0.500, 0.685): 1 Si at 2.44 Å, 3 Au at 2.57–2.70 Å, 6 U at 2.99–3.66 Å
   Au (0.828, 0.000, 0.904): 3 Si at 2.57–2.70 Å, 1 Au at 2.91 Å, 6 U at 3.07–3.31 Å

B) P-6m2, 61.2 Å³ per formula unit, energy above the lowest 0 meV/atom; a = 4.240 Å, c = 3.933 Å
   U (0.667, 0.333, 0.000): 6 Au at 3.14 Å, 6 Si at 3.14 Å, 8 U at 3.93–4.24 Å
   Si (0.000, 0.000, 0.500): 3 Au at 2.45 Å, 6 U at 3.14 Å
   Au (0.333, 0.667, 0.500): 3 Si at 2.45 Å, 6 U at 3.14 Å

* * *

UH36B6C6N3 polymorphs (±30 kJ/mol)

A) P2_1/c, 437.2 Å³ per formula unit, energy above the lowest 0.0 kJ/mol; a = 15.606 Å, b = 10.028 Å, c = 11.266 Å, β = 97.3 °
   U: 13 H at 2.36–2.48 Å
   B: 3 H at 1.20–1.24 Å, 1 N at 1.57 Å
   H: 0 to 1 C at 1.09 Å, 0 to 1 B at 1.20–1.24 Å, 0 to 1 U at 2.36–2.48 Å
   C: 3 H at 1.09 Å, 1 N at 1.48 Å
   N: 2 C at 1.48 Å, 2 B at 1.57 Å

B) P2_1/c, 463.7 Å³ per formula unit, energy above the lowest 4.9 kJ/mol; a = 12.204 Å, b = 10.653 Å, c = 14.343 Å, β = 95.9 °
   U: 14 H at 2.32–2.60 Å, 2 B at 2.62 Å
   B: 3 H at 1.20–1.24 Å, 1 N at 1.55–1.58 Å, 0 to 1 U at 2.62 Å
   H: 0 to 1 C at 1.09 Å, 0 to 1 B at 1.20–1.24 Å, 0 to 1 U at 2.32–2.60 Å
   C: 3 H at 1.09 Å, 1 N at 1.48 Å
   N: 2 C at 1.48 Å, 2 B at 1.55–1.58 Å

* * *

Crystal structures (±6 kJ/mol per atom)

UFe2B6
Space group Immm (No. 71), 18 atoms in the conventional cell
Cell: a = 3.130 Å, b = 6.123 Å, c = 8.191 Å
U ×2; neighbours 16 B at 2.68–2.89 Å, 2 U at 3.13 Å, 8 Fe at 3.24–3.31 Å
Fe ×4; neighbours 10 B at 2.02–2.19 Å, 3 Fe at 2.51–3.13 Å, 4 U at 3.24–3.31 Å
B ×4; neighbours 3 B at 1.70–1.78 Å, 4 Fe at 2.19 Å, 2 U at 2.68 Å
B ×8; neighbours 3 B at 1.70–1.80 Å, 3 Fe at 2.02–2.17 Å, 3 U at 2.75–2.89 Å
Volume 78.5 Å³ per formula unit, formation energy -425 kJ/mol

UFe4B
Space group P6/mmm (No. 191), 12 atoms in the conventional cell
Cell: a = 4.974 Å, c = 7.095 Å
U ×1; neighbours 18 Fe at 2.87–3.21 Å, 2 U at 3.55 Å
U ×1; neighbours 6 B at 2.87 Å, 12 Fe at 2.91 Å, 2 U at 3.55 Å
Fe ×2; neighbours 9 Fe at 2.49–2.87 Å, 3 U at 2.87 Å
Fe ×6; neighbours 2 B at 2.09 Å, 7 Fe at 2.49–3.04 Å, 4 U at 2.91–3.21 Å
B ×2; neighbours 6 Fe at 2.09 Å, 3 U at 2.87 Å
Volume 76.0 Å³ per formula unit, formation energy -78 kJ/mol
Same arrangement of atoms: LaPt4B, LuCo4B, HoCo4B, NdPt4B